# Crystal structure (calculated, ±0.05 eV per atom)

K3ZnH5
Space group I4/mcm (No. 140), 36 atoms in the conventional cell
Cell: a = 7.390 Å, c = 11.102 Å
K ×8; neighbours 8 H at 2.69–2.91 Å
K ×4; neighbours 10 H at 2.78–3.07 Å
Zn ×4; neighbours 4 H at 1.66 Å
H ×16; neighbours 1 Zn at 1.66 Å, 5 K at 2.69–3.07 Å
H ×4; neighbours 6 K at 2.72–2.78 Å
Volume 151.6 Å³ per formula unit, formation energy −2.54 eV per formula unit